Crystal structure (calculated, machine-learned potential, ±0.05 eV per atom)

AgN
Space group P1 (No. 1), 4 atoms in the conventional cell
Cell: a = 2.863 Å, b = 4.648 Å, c = 7.122 Å, α = 95.63 °, β = 90.25 °, γ = 90.00 °
Ag ×1 at 0.2861 0.8292 0.1408; neighbours 6 Ag at 2.73–2.86 Å
Ag ×1 at 0.7857 0.3258 0.1195; neighbours 6 Ag at 2.73–2.86 Å
N ×1 at 0.9630 0.5765 0.6565; neighbours 1 N at 1.10 Å
N ×1 at 0.9652 0.7942 0.6090; neighbours 1 N at 1.10 Å
Volume 47.2 Å³ per formula unit, formation energy 0.76 eV per formula unit